Relaxed crystal structures (computed, ±1.2 kcal/mol per atom)

### C2H9FNO3P
Space group Pbca (No. 61), 136 atoms in the conventional cell
Cell: a = 9.706 Å, b = 13.142 Å, c = 10.577 Å
P ×8 at 0.7625 0.9154 0.2646
H ×8 at 0.8761 0.3431 0.5257
H ×8 at 0.3750 0.6821 0.3683
H ×8 at 0.1103 0.3433 0.4610
H ×8 at 0.0803 0.7465 0.3536
H ×8 at 0.1336 0.9578 0.2563
H ×8 at 0.4495 0.2817 0.6252
H ×8 at 0.4474 0.0422 0.3452
H ×8 at 0.3495 0.7595 0.5781
H ×8 at 0.5162 0.1304 0.0125
C ×8 at 0.9613 0.8029 0.5692
C ×8 at 0.5442 0.6811 0.0916
N ×8 at 0.5749 0.2831 0.9848
O ×8 at 0.7493 0.8106 0.3156
O ×8 at 0.0014 0.1040 0.1697
O ×8 at 0.6463 0.0661 0.6532
F ×8 at 0.8156 0.5138 0.8736
Volume 168.7 Å³ per formula unit, formation energy −337 kcal/mol

### MgSm2Bi2O8
Space group P1 (No. 1), 13 atoms in the conventional cell
Cell: a = 5.457 Å, b = 5.822 Å, c = 6.735 Å, α = 70.43 °, β = 68.67 °, γ = 77.78 °
Sm ×1 at 0.5859 0.8264 0.2483
Sm ×1 at 0.4153 0.1671 0.7157
Mg ×1 at 0.3405 0.6167 0.8634
Bi ×1 at 0.9262 0.6865 0.6468
Bi ×1 at 0.0657 0.3309 0.2888
O ×1 at 0.4286 0.2183 0.0623
O ×1 at 0.6609 0.5021 0.6031
O ×1 at 0.2213 0.8991 0.6070
O ×1 at 0.0629 0.4072 0.8707
O ×1 at 0.0214 0.7084 0.1075
O ×1 at 0.7567 0.9847 0.4461
O ×1 at 0.2676 0.5038 0.4291
O ×1 at 0.5957 0.7882 0.8994
Volume 186.8 Å³ per formula unit, formation energy −684 kcal/mol

### Sr3La2B4O12
Space group Pna2_1 (No. 33), 84 atoms in the conventional cell
Cell: a = 7.321 Å, b = 8.823 Å, c = 16.676 Å
Sr ×4 at 0.1815 0.8484 0.9247
Sr ×4 at 0.4629 0.8260 0.7195
Sr ×4 at 0.1967 0.8535 0.1725
La ×4 at 0.4670 0.8285 0.3803
La ×4 at 0.1813 0.9654 0.5526
B ×4 at 0.4844 0.8705 0.0471
B ×4 at 0.7728 0.8594 0.5499
B ×4 at 0.8402 0.9400 0.2578
B ×4 at 0.8285 0.9498 0.8426
O ×4 at 0.8834 0.7608 0.0442
O ×4 at 0.5451 0.9278 0.1193
O ×4 at 0.5390 0.9425 0.9765
O ×4 at 0.7315 0.7854 0.6194
O ×4 at 0.7410 0.7834 0.4784
O ×4 at 0.1428 0.0032 0.0490
O ×4 at 0.7108 0.9712 0.3158
O ×4 at 0.9182 0.7970 0.2554
O ×4 at 0.1109 0.9563 0.7007
O ×4 at 0.3073 0.0114 0.2893
O ×4 at 0.8987 0.8068 0.8460
O ×4 at 0.1161 0.9400 0.3972
Volume 269.3 Å³ per formula unit, formation energy −1602 kcal/mol

### NdNi3Ga2
Space group P-62m (No. 189), 18 atoms in the conventional cell
Cell: a = 8.821 Å, c = 4.087 Å
Nd ×2 at 0.3333 0.6667 0.0000
Nd ×1 at 0.0000 0.0000 0.5000
Ga ×3 at 0.4766 0.0000 0.5000
Ga ×3 at 0.7255 0.0000 0.0000
Ni ×6 at 0.2021 0.3731 0.5000
Ni ×3 at 0.2911 0.0000 0.0000
Volume 91.8 Å³ per formula unit, formation energy −81 kcal/mol
Same arrangement of atoms: CeNi3Ga2, TbCo3Ga2, DyNi3Ga2, TbNi3Ga2

### BaMoP2
Space group P6_3/mmc (No. 194), 8 atoms in the conventional cell
Cell: a = 3.556 Å, c = 15.263 Å
Ba ×2 at 0.0000 0.0000 0.0000
Mo ×2 at 0.0000 0.0000 0.7500
P ×4 at 0.6667 0.3333 0.8434
Volume 83.5 Å³ per formula unit, formation energy −54 kcal/mol

### Fe3OF9
Space group Cmcm (No. 63), 52 atoms in the conventional cell
Cell: a = 7.370 Å, b = 12.673 Å, c = 7.492 Å
Fe ×4 at 0.5000 0.0000 0.5000
Fe ×8 at 0.7500 0.2500 0.5000
O ×4 at 0.5000 0.5131 0.2500
F ×8 at 0.5000 0.7147 0.9577
F ×16 at 0.3165 0.8947 0.4621
F ×4 at 0.5000 0.0334 0.2500
F ×8 at 0.2831 0.7225 0.2500
Volume 174.9 Å³ per formula unit, formation energy −655 kcal/mol